SrHfN2 polymorphs (computed, ±3 kJ/mol)

A) P4/nmm, 66.5 Å³ per formula unit, relative energy 7.7 kJ/mol; a = 4.018 Å, c = 8.237 Å; origin choice 2
   Sr (0.750, 0.750, 0.143): 5 N at 2.53–2.85 Å
   Hf (0.750, 0.750, 0.593): 5 N at 2.00–2.15 Å
   N (0.750, 0.250, 0.500): 4 Hf at 2.15 Å
   N (0.750, 0.750, 0.836): 1 Hf at 2.00 Å, 5 Sr at 2.53–2.85 Å

B) R-3m, 56.8 Å³ per formula unit, relative energy 0.0 kJ/mol; a = 3.338 Å, c = 17.649 Å
   Sr (0.667, 0.333, 0.333): 6 N at 2.61 Å
   Hf (0.333, 0.667, 0.167): 6 N at 2.26 Å
   N (0.667, 0.333, 0.100): 3 Hf at 2.26 Å, 3 Sr at 2.61 Å